## Relaxed crystal structure (computed, machine-learned potential, ±0.03 eV/atom)

K2MgCo2O4
Space group P-4m2 (No. 115), 9 atoms in the conventional cell
Cell: a = 3.815 Å, c = 7.847 Å
K ×2 at 0.0000 0.5000 0.7576; neighbours 9 O at 2.78–2.92 Å
Mg ×1 at 0.5000 0.5000 0.0000; neighbours 4 O at 2.16 Å
Co ×2 at 0.0000 0.5000 0.3995; neighbours 5 O at 2.06–2.11 Å
O ×1 at 0.5000 0.5000 0.5000; neighbours 4 Co at 2.06 Å, 4 K at 2.78 Å
O ×1 at 0.0000 0.0000 0.5000; neighbours 4 Co at 2.06 Å, 4 K at 2.78 Å
O ×2 at 0.0000 0.5000 0.1302; neighbours 1 Co at 2.11 Å, 2 Mg at 2.16 Å, 5 K at 2.84–2.92 Å
Volume 114.2 Å³ per formula unit, formation energy -1.374 eV/atom